## Relaxed crystal structures (calculated, machine-learned potential, ±0.05 eV per atom)

WO2
Space group Cmcm (No. 63), 24 atoms in the conventional cell
Cell: a = 3.288 Å, b = 9.276 Å, c = 9.667 Å
W ×8 at 0.0000 0.3834 0.0648; neighbours 6 O at 1.88–2.06 Å, 1 W at 2.50 Å
O ×8 at 0.5000 0.2549 0.4007; neighbours 3 W at 2.04–2.06 Å
O ×4 at 0.0000 0.4457 0.2500; neighbours 2 W at 1.88 Å
O ×4 at 0.0000 0.0000 0.0000; neighbours 4 W at 2.06 Å
Volume 36.8 Å³ per formula unit, formation energy −5.34 eV per formula unit

---

Rb2Mo2O5
Space group Imma (No. 74), 36 atoms in the conventional cell
Cell: a = 5.758 Å, b = 15.718 Å, c = 5.694 Å
Rb ×8 at 0.5000 0.8792 0.9958; neighbours 10 O at 2.77–2.92 Å
Mo ×4 at 0.5000 0.5000 0.5000; neighbours 6 O at 2.02–2.05 Å
Mo ×4 at 0.0000 0.7500 0.0361; neighbours 4 O at 1.89 Å
O ×8 at 0.7500 0.5016 0.2500; neighbours 2 Mo at 2.02 Å, 4 Rb at 2.77 Å
O ×8 at 0.0000 0.8698 0.9928; neighbours 2 Mo at 1.90–2.05 Å, 4 Rb at 2.79–2.92 Å
O ×4 at 0.7500 0.7500 0.2500; neighbours 2 Mo at 1.89 Å, 4 Rb at 2.88 Å
Volume 128.8 Å³ per formula unit, formation energy −15.73 eV per formula unit

---

LiAg2H2P3O10
Space group P-1 (No. 2), 36 atoms in the conventional cell
Cell: a = 7.525 Å, b = 7.565 Å, c = 8.395 Å, α = 72.06 °, β = 73.66 °, γ = 71.82 °
Li ×2 at 0.0901 0.2816 0.3355; neighbours 4 O at 1.89–1.98 Å
Ag ×2 at 0.3274 0.5628 0.4040; neighbours 5 O at 2.31–2.60 Å
Ag ×2 at 0.4168 0.2976 0.9861; neighbours 5 O at 2.34–2.68 Å
P ×2 at 0.7363 0.2429 0.2676; neighbours 4 O at 1.49–1.59 Å
P ×2 at 0.0964 0.7116 0.0934; neighbours 4 O at 1.48–1.60 Å
P ×2 at 0.7345 0.8284 0.3271; neighbours 4 O at 1.48–1.59 Å
H ×2 at 0.7756 0.9914 0.8240; neighbours 1 O at 0.98 Å
H ×2 at 0.3753 0.9879 0.2716; neighbours 1 O at 0.98 Å
O ×2 at 0.8278 0.2554 0.3979; neighbours 1 P at 1.49 Å, 1 Li at 1.95 Å, 1 Ag at 2.31 Å
O ×2 at 0.5708 0.3983 0.2125; neighbours 1 P at 1.49 Å, 2 Ag at 2.38–2.40 Å
O ×2 at 0.6674 0.0500 0.3278; neighbours 2 P at 1.59 Å
O ×2 at 0.9043 0.2138 0.1065; neighbours 2 P at 1.59 Å
O ×2 at 0.5651 0.7796 0.3099; neighbours 1 P at 1.49 Å, 2 Ag at 2.60–2.68 Å
O ×2 at 0.8300 0.7132 0.4716; neighbours 1 P at 1.48 Å, 1 Li at 1.89 Å, 1 Ag at 2.52 Å
O ×2 at 0.8844 0.8323 0.1499; neighbours 2 P at 1.59 Å
O ×2 at 0.2364 0.7864 0.1334; neighbours 1 P at 1.49 Å, 2 Ag at 2.47–2.51 Å
O ×2 at 0.1114 0.5031 0.1512; neighbours 1 P at 1.48 Å, 1 Li at 1.91 Å, 1 Ag at 2.63 Å
O ×2 at 0.7253 0.9142 0.7815; neighbours 2 H at 0.98 Å, 1 Li at 1.98 Å, 1 Ag at 2.34 Å
Volume 211.4 Å³ per formula unit, formation energy −34.46 eV per formula unit

---

Sr7Cu4LaBi8O24
Space group P1 (No. 1), 44 atoms in the conventional cell
Cell: a = 9.819 Å, b = 9.838 Å, c = 10.248 Å, α = 90.92 °, β = 116.41 °, γ = 119.43 °
Sr ×1 at 0.0564 0.4329 0.3792; neighbours 7 O at 2.44–3.22 Å
Sr ×1 at 0.4769 0.2691 0.5657; neighbours 7 O at 2.43–3.13 Å
Sr ×1 at 0.0648 0.9748 0.8259; neighbours 6 O at 2.36–3.03 Å
Sr ×1 at 0.0376 0.0904 0.1610; neighbours 6 O at 2.46–2.76 Å
Sr ×1 at 0.4333 0.8160 0.0383; neighbours 6 O at 2.45–2.86 Å
Sr ×1 at 0.5493 0.7901 0.6669; neighbours 7 O at 2.49–2.99 Å
Sr ×1 at 0.9643 0.5447 0.6854; neighbours 7 O at 2.41–2.68 Å
La ×1 at 0.6554 0.2645 0.9809; neighbours 7 O at 2.30–2.71 Å
Cu ×1 at 0.9800 0.9655 0.4417; neighbours 3 O at 1.89–2.43 Å
Cu ×1 at 0.3833 0.3661 0.0166; neighbours 2 O at 1.81–1.85 Å
Cu ×1 at 0.0784 0.5517 0.0879; neighbours 4 O at 1.94–2.05 Å
Cu ×1 at 0.4738 0.1476 0.2181; neighbours 2 O at 1.83–1.85 Å
Bi ×1 at 0.7950 0.6227 0.2618; neighbours 4 O at 2.06–2.37 Å
Bi ×1 at 0.7327 0.0647 0.4286; neighbours 4 O at 2.03–2.70 Å
Bi ×1 at 0.4325 0.5179 0.3105; neighbours 3 O at 2.02–2.31 Å
Bi ×1 at 0.9452 0.2640 0.8660; neighbours 4 O at 2.09–2.34 Å
Bi ×1 at 0.2643 0.8684 0.3321; neighbours 6 O at 2.05–2.83 Å
Bi ×1 at 0.7659 0.6315 0.8888; neighbours 5 O at 2.07–2.70 Å
Bi ×1 at 0.2846 0.8981 0.6724; neighbours 4 O at 2.04–2.61 Å
Bi ×1 at 0.2360 0.3190 0.6844; neighbours 5 O at 2.11–2.90 Å
O ×1 at 0.3623 0.1902 0.7609; neighbours 2 Bi at 2.11–2.61 Å, 1 La at 2.45 Å, 2 Sr at 2.66–3.03 Å
O ×1 at 0.2168 0.6593 0.6056; neighbours 1 Bi at 2.11 Å, 3 Sr at 2.44–2.68 Å
O ×1 at 0.5497 0.9861 0.8464; neighbours 1 Bi at 2.08 Å, 1 La at 2.51 Å, 2 Sr at 2.64–2.86 Å
O ×1 at 0.3239 0.1028 0.2968; neighbours 1 Cu at 1.85 Å, 1 Bi at 2.16 Å, 2 Sr at 2.46–2.51 Å
O ×1 at 0.9011 0.3104 0.5304; neighbours 2 Bi at 2.03–2.90 Å, 2 Sr at 2.41–2.56 Å
O ×1 at 0.3547 0.6397 0.3883; neighbours 2 Bi at 2.02–2.78 Å, 2 Sr at 2.49–2.57 Å
O ×1 at 0.2296 0.7865 0.1276; neighbours 1 Cu at 1.94 Å, 1 Bi at 2.05 Å, 1 Sr at 2.45 Å
O ×1 at 0.7860 0.6818 0.6675; neighbours 1 O at 1.48 Å, 1 Bi at 2.40 Å, 3 Sr at 2.56–2.99 Å
O ×1 at 0.9591 0.0486 0.5958; neighbours 1 Cu at 1.90 Å, 2 Bi at 2.21–2.43 Å, 1 Sr at 2.41 Å
O ×1 at 0.6039 0.5028 0.0279; neighbours 1 Cu at 1.85 Å, 2 Bi at 2.10–2.50 Å, 1 La at 2.71 Å
O ×1 at 0.4978 0.5197 0.7101; neighbours 2 Bi at 2.07–2.23 Å, 2 Sr at 2.54–2.72 Å
O ×1 at 0.1668 0.2198 0.9999; neighbours 1 Cu at 1.81 Å, 1 Bi at 2.26 Å, 2 Sr at 2.43–2.51 Å
O ×1 at 0.8360 0.8734 0.9089; neighbours 1 Bi at 2.10 Å, 3 Sr at 2.49–2.51 Å
O ×1 at 0.6716 0.5408 0.5282; neighbours 1 O at 1.48 Å, 1 Bi at 2.31 Å, 2 Sr at 2.57 Å
O ×1 at 0.9558 0.8612 0.2691; neighbours 1 Cu at 1.89 Å, 2 Bi at 2.06–2.76 Å, 1 Sr at 2.46 Å
O ×1 at 0.1492 0.5142 0.9427; neighbours 1 Cu at 2.00 Å, 1 Bi at 2.09 Å, 2 Sr at 2.58–2.62 Å
O ×1 at 0.1703 0.2488 0.4564; neighbours 1 Bi at 2.13 Å, 1 Cu at 2.43 Å, 3 Sr at 2.53–2.76 Å
O ×1 at 0.9674 0.3103 0.0809; neighbours 1 Cu at 2.05 Å, 1 Bi at 2.13 Å, 1 La at 2.54 Å, 2 Sr at 2.62–2.83 Å
O ×1 at 0.7646 0.3701 0.8024; neighbours 2 Bi at 2.34–2.70 Å, 2 Sr at 2.43–2.66 Å, 1 La at 2.51 Å
O ×1 at 0.5614 0.0096 0.5217; neighbours 2 Bi at 2.14–2.26 Å, 2 Sr at 2.63–3.13 Å
O ×1 at 0.9396 0.5496 0.1823; neighbours 1 Cu at 1.99 Å, 2 Bi at 2.28–2.83 Å, 1 Sr at 2.45 Å, 1 La at 2.63 Å
O ×1 at 0.2007 0.8334 0.8242; neighbours 1 Bi at 2.04 Å, 3 Sr at 2.36–2.45 Å
O ×1 at 0.6295 0.1453 0.1674; neighbours 1 Cu at 1.83 Å, 1 La at 2.30 Å, 1 Bi at 2.70 Å, 2 Sr at 2.72–3.22 Å
O ×1 at 0.5924 0.6955 0.2462; neighbours 2 Bi at 2.05–2.37 Å, 1 Sr at 2.71 Å
Volume 736.5 Å³ per formula unit, formation energy −78.48 eV per formula unit